Crystal structures (computed, ±3 kJ/mol per atom)

CaFe2O5
Space group Pmmn (No. 59), 16 atoms in the conventional cell, origin choice 2
Cell: a = 3.467 Å, b = 11.199 Å, c = 5.009 Å
Ca ×2 at 0.7500 0.7500 0.1111; neighbours 8 O at 2.40–2.48 Å
Fe ×4 at 0.2500 0.5975 0.5843; neighbours 5 O at 1.70–1.98 Å
O ×2 at 0.7500 0.2500 0.5453; neighbours 2 Fe at 1.83 Å, 2 Ca at 2.44 Å
O ×4 at 0.7500 0.5704 0.4013; neighbours 3 Fe at 1.88–1.98 Å, 1 Ca at 2.48 Å
O ×4 at 0.2500 0.8698 0.9149; neighbours 1 Fe at 1.70 Å, 2 Ca at 2.40 Å
Volume 97.2 Å³ per formula unit, formation energy -1386 kJ/mol

CaFe18O26
Space group P1 (No. 1), 45 atoms in the conventional cell
Cell: a = 5.128 Å, b = 5.835 Å, c = 17.300 Å, α = 90.04 °, β = 98.06 °, γ = 106.73 °
Ca ×1 at 0.6066 0.3986 0.7713; neighbours 9 O at 2.29–3.11 Å
Fe ×1 at 0.9935 0.7506 0.5009; neighbours 6 O at 2.08–2.12 Å
Fe ×1 at 0.9995 0.2507 0.5005; neighbours 6 O at 2.05–2.18 Å
Fe ×1 at 0.7250 0.6804 0.9581; neighbours 6 O at 1.95–2.14 Å
Fe ×1 at 0.7173 0.1780 0.9553; neighbours 6 O at 1.92–2.11 Å
Fe ×1 at 0.2859 0.8220 0.0411; neighbours 6 O at 1.86–2.12 Å
Fe ×1 at 0.2909 0.3219 0.0441; neighbours 6 O at 1.86–2.27 Å
Fe ×1 at 0.5178 0.6310 0.5832; neighbours 6 O at 1.93–2.15 Å
Fe ×1 at 0.5127 0.1298 0.5835; neighbours 6 O at 1.91–2.07 Å
Fe ×1 at 0.4759 0.8705 0.4182; neighbours 6 O at 1.85–2.17 Å
Fe ×1 at 0.4798 0.3705 0.4174; neighbours 6 O at 1.85–2.15 Å
Fe ×1 at 0.1681 0.5442 0.8750; neighbours 6 O at 1.87–2.25 Å
Fe ×1 at 0.1241 0.0286 0.8687; neighbours 6 O at 1.85–2.26 Å
Fe ×1 at 0.8588 0.9627 0.1343; neighbours 5 O at 1.78–2.23 Å
Fe ×1 at 0.8640 0.4640 0.1344; neighbours 5 O at 1.78–2.24 Å
Fe ×1 at 0.0681 0.5228 0.6715; neighbours 5 O at 1.82–2.07 Å
Fe ×1 at 0.0249 0.0058 0.6777; neighbours 5 O at 1.81–2.17 Å
Fe ×1 at 0.9432 0.9847 0.3230; neighbours 5 O at 1.77–2.21 Å
Fe ×1 at 0.9461 0.4838 0.3228; neighbours 5 O at 1.77–2.26 Å
O ×1 at 0.0209 0.0126 0.9917; neighbours 5 Fe at 2.05–2.26 Å
O ×1 at 0.0278 0.4988 0.9933; neighbours 5 Fe at 2.03–2.25 Å
O ×1 at 0.2406 0.5539 0.7721; neighbours 2 Fe at 1.82–1.87 Å, 2 Ca at 2.31–3.11 Å
O ×1 at 0.2398 0.0634 0.7719; neighbours 2 Fe at 1.81–1.85 Å, 1 Ca at 2.29 Å
O ×1 at 0.7511 0.9358 0.2281; neighbours 2 Fe at 1.77 Å
O ×1 at 0.7541 0.4378 0.2279; neighbours 2 Fe at 1.77 Å
O ×1 at 0.4196 0.8615 0.9300; neighbours 5 Fe at 2.03–2.18 Å
O ×1 at 0.4261 0.3483 0.9244; neighbours 5 Fe at 2.03–2.27 Å, 1 Ca at 2.91 Å
O ×1 at 0.5826 0.6454 0.0654; neighbours 5 Fe at 2.04–2.24 Å
O ×1 at 0.5860 0.1484 0.0647; neighbours 5 Fe at 2.04–2.23 Å
O ×1 at 0.8786 0.7077 0.8602; neighbours 3 Fe at 1.92–1.97 Å, 1 Ca at 2.35 Å
O ×1 at 0.8752 0.2269 0.8604; neighbours 3 Fe at 1.92–2.01 Å, 1 Ca at 2.34 Å
O ×1 at 0.1118 0.7785 0.1296; neighbours 3 Fe at 1.86–1.92 Å
O ×1 at 0.1139 0.2758 0.1320; neighbours 3 Fe at 1.86–1.92 Å
O ×1 at 0.7815 0.6844 0.6777; neighbours 3 Fe at 1.93–1.98 Å, 1 Ca at 2.40 Å
O ×1 at 0.7792 0.2071 0.6754; neighbours 3 Fe at 1.91–2.01 Å, 1 Ca at 2.40 Å
O ×1 at 0.2012 0.7997 0.3325; neighbours 3 Fe at 1.85–1.92 Å
O ×1 at 0.2035 0.2994 0.3319; neighbours 3 Fe at 1.85–1.93 Å
O ×1 at 0.2366 0.8192 0.6110; neighbours 5 Fe at 2.06–2.17 Å
O ×1 at 0.2474 0.3050 0.6159; neighbours 5 Fe at 2.05–2.18 Å, 1 Ca at 2.99 Å
O ×1 at 0.7408 0.6884 0.3932; neighbours 5 Fe at 2.03–2.26 Å
O ×1 at 0.7407 0.1858 0.3913; neighbours 5 Fe at 2.04–2.21 Å
O ×1 at 0.7314 0.9420 0.5318; neighbours 5 Fe at 2.05–2.17 Å
O ×1 at 0.7317 0.4274 0.5300; neighbours 5 Fe at 2.05–2.15 Å
O ×1 at 0.2742 0.5682 0.4743; neighbours 5 Fe at 2.07–2.12 Å
O ×1 at 0.2744 0.0712 0.4741; neighbours 5 Fe at 2.07–2.10 Å
Volume 490.4 Å³ per formula unit, formation energy -7090 kJ/mol

---

Crystal structure (±0.7 kcal/mol per atom)

### CaFeO2
Space group P2_1/m (No. 11), 16 atoms in the conventional cell
Cell: a = 7.758 Å, b = 3.316 Å, c = 7.844 Å, β = 111.20 °
Ca ×2 at 0.7050 0.2500 0.0723
Ca ×2 at 0.5684 0.7500 0.6859
Fe ×2 at 0.0639 0.7500 0.1910
Fe ×2 at 0.8183 0.7500 0.4436
O ×2 at 0.0420 0.7500 0.6734
O ×2 at 0.2962 0.7500 0.4315
O ×2 at 0.1662 0.2500 0.0548
O ×2 at 0.5776 0.7500 0.2017
Volume 47.0 Å³ per formula unit, formation energy -213 kcal/mol